Er2O3 with oxides of group 5 (calculated, machine-learned potential, ±0.1 eV)

| element | reaction | energy per formula unit of product (eV) | change in volume (%) |
| --- | --- | --- | --- |
| V | V2O5 + Er2O3 = 2 ErVO4 | -1.29 | -2.7 |
| Nb | Nb2O5 + Er2O3 = 2 ErNbO4 | -1.01 | -7.5 |
| Ta | Ta2O5 + Er2O3 = 2 ErTaO4 | -0.94 | -7.1 |


EuO with oxides of group 13 (±14 kJ/mol)

| element | reaction | reaction energy per formula unit formed (kJ/mol) | change in volume (%) |
| --- | --- | --- | --- |
| B | B2O3 + 2 EuO -> Eu2B2O5 | -215 | 18.3 |
| Al | Al2O3 + 2 EuO -> Eu2Al2O5 | 4 | -2.5 |
| Ga | Ga2O3 + 2 EuO -> Eu2Ga2O5 | -9 | -4.3 |


Eu2O3 with oxides of group 13 (±1.9 kcal/mol)

{"element": "B", "reaction": "B2O3 + Eu2O3 -> 2 EuBO3", "reaction energy per formula unit formed (kcal/mol)": "−17"}
{"element": "Al", "reaction": "Al2O3 + Eu2O3 -> 2 EuAlO3", "reaction energy per formula unit formed (kcal/mol)": "−7"}
{"element": "Ga", "reaction": "Ga2O3 + Eu2O3 -> 2 EuGaO3", "reaction energy per formula unit formed (kcal/mol)": "−4"}
{"element": "In", "reaction": "In2O3 + Eu2O3 -> 2 EuInO3", "reaction energy per formula unit formed (kcal/mol)": "−1"}


Eu2O3 with oxides of the pnictogens (±2 kcal/mol)

element,reaction,reaction energy per formula unit formed (kcal/mol)
P,P2O5 + Eu2O3 → 2 EuPO4,-63
As,As2O5 + Eu2O3 → 2 EuAsO4,-44
Sb,Sb2O5 + Eu2O3 → 2 EuSbO4,-27